Crystal structures (calculated, machine-learned potential, ±0.03 eV per atom)

EuFeBiZrO6
Space group P1 (No. 1), 10 atoms in the conventional cell
Cell: a = 5.663 Å, b = 5.682 Å, c = 5.763 Å, α = 60.71 °, β = 89.93 °, γ = 60.19 °
Eu ×1 at 0.7617 0.4741 0.2735; neighbours 11 O at 2.49–3.24 Å
Zr ×1 at 0.5086 0.9801 0.5285; neighbours 6 O at 1.97–2.25 Å
Fe ×1 at 0.0029 0.9969 0.9917; neighbours 6 O at 1.98–2.08 Å
Bi ×1 at 0.3195 0.3738 0.8730; neighbours 7 O at 2.22–2.91 Å
O ×1 at 0.2831 0.9888 0.2136; neighbours 1 Fe at 2.01 Å, 1 Zr at 2.19 Å, 1 Bi at 2.22 Å, 2 Eu at 2.67–3.05 Å
O ×1 at 0.7049 0.0857 0.7136; neighbours 1 Zr at 2.01 Å, 1 Fe at 2.01 Å, 1 Bi at 2.49 Å, 2 Eu at 2.58–3.24 Å
O ×1 at 0.1945 0.0811 0.6991; neighbours 1 Fe at 1.99 Å, 1 Zr at 2.00 Å, 1 Eu at 2.49 Å, 1 Bi at 2.66 Å
O ×1 at 0.7365 0.0029 0.2234; neighbours 1 Fe at 2.01 Å, 1 Zr at 2.17 Å, 1 Bi at 2.23 Å, 2 Eu at 2.80–2.90 Å
O ×1 at 0.7499 0.5008 0.8079; neighbours 1 Zr at 1.97 Å, 1 Fe at 2.08 Å, 2 Eu at 2.61–3.16 Å, 2 Bi at 2.84–2.91 Å
O ×1 at 0.2385 0.5156 0.1757; neighbours 1 Fe at 1.98 Å, 1 Bi at 2.22 Å, 1 Zr at 2.25 Å, 2 Eu at 2.86–2.89 Å
Volume 133.0 Å³ per formula unit, formation energy -25.02 eV per formula unit

SrEuGaBiO6
Space group F-43m (No. 216), 40 atoms in the conventional cell
Cell: a = 8.011 Å
Sr ×4 at 0.5000 0.0000 0.0000; neighbours 12 O at 2.83 Å
Eu ×4 at 0.0000 0.0000 0.0000; neighbours 12 O at 2.83 Å
Ga ×4 at 0.2500 0.7500 0.7500; neighbours 6 O at 1.96 Å
Bi ×4 at 0.7500 0.7500 0.7500; neighbours 6 O at 2.05 Å
O ×24 at 0.0057 0.7500 0.7500; neighbours 1 Ga at 1.96 Å, 1 Bi at 2.05 Å, 2 Eu at 2.83 Å, 2 Sr at 2.83 Å
Volume 128.5 Å³ per formula unit, formation energy -22.29 eV per formula unit

KEuBiHfO6
Space group P4_2/nnm (No. 134), 40 atoms in the conventional cell, origin choice 2
Cell: a = 8.235 Å, c = 8.145 Å
K ×4 at 0.7500 0.7500 0.2500; neighbours 12 O at 2.80–3.11 Å
Eu ×2 at 0.7500 0.2500 0.7500; neighbours 12 O at 2.57–3.01 Å
Eu ×2 at 0.2500 0.7500 0.7500; neighbours 12 O at 2.68–3.25 Å
Hf ×4 at 0.5000 0.0000 0.0000; neighbours 6 O at 2.06 Å
Bi ×4 at 0.0000 0.5000 0.5000; neighbours 6 O at 2.07 Å
O ×16 at 0.4908 0.7504 0.9716; neighbours 1 Hf at 2.07 Å, 1 Bi at 2.08 Å, 2 Eu at 2.68–3.01 Å, 2 K at 2.80–3.11 Å
O ×8 at 0.5293 0.0293 0.7502; neighbours 1 Hf at 2.06 Å, 1 Bi at 2.07 Å, 2 Eu at 2.57–3.25 Å, 2 K at 2.93 Å
Volume 138.1 Å³ per formula unit, formation energy -25.00 eV per formula unit


Crystal structures (±0.05 eV per atom)

### Eu2HgBi
Space group Fm-3m (No. 225), 16 atoms in the conventional cell
Cell: a = 7.897 Å
Eu ×8; neighbours 4 Bi at 3.42 Å, 4 Hg at 3.42 Å, 6 Eu at 3.95 Å
Hg ×4; neighbours 8 Eu at 3.42 Å
Bi ×4; neighbours 8 Eu at 3.42 Å
Volume 123.1 Å³ per formula unit, formation energy -3.48 eV per formula unit

### EuHg2Bi
Space group Fm-3m (No. 225), 16 atoms in the conventional cell
Cell: a = 7.597 Å
Eu ×4; neighbours 8 Hg at 3.29 Å, 6 Bi at 3.80 Å
Hg ×8; neighbours 4 Bi at 3.29 Å, 4 Eu at 3.29 Å
Bi ×4; neighbours 8 Hg at 3.29 Å, 6 Eu at 3.80 Å
Volume 109.6 Å³ per formula unit, formation energy -2.12 eV per formula unit

### SrEuInBiO6
Space group P-1 (No. 2), 20 atoms in the conventional cell
Cell: a = 5.689 Å, b = 6.065 Å, c = 8.222 Å, α = 89.37 °, β = 89.70 °, γ = 89.69 °
Sr ×2; neighbours 8 O at 2.43–3.04 Å
Eu ×2; neighbours 8 O at 2.27–3.10 Å
In ×1; neighbours 6 O at 2.09–2.32 Å
In ×1; neighbours 6 O at 2.05–2.29 Å
Bi ×1; neighbours 6 O at 2.28–2.32 Å
Bi ×1; neighbours 6 O at 2.11–2.12 Å
O ×2; neighbours 1 In at 2.11 Å, 2 Eu at 2.27–2.80 Å, 1 Bi at 2.30 Å, 1 Sr at 2.90 Å
O ×2; neighbours 1 Bi at 2.11 Å, 1 In at 2.25 Å, 2 Sr at 2.53–3.04 Å, 1 Eu at 2.55 Å
O ×2; neighbours 1 In at 2.09 Å, 1 Bi at 2.28 Å, 2 Sr at 2.43–2.93 Å, 1 Eu at 2.56 Å
O ×2; neighbours 1 Bi at 2.12 Å, 1 In at 2.29 Å, 2 Eu at 2.40–3.10 Å, 1 Sr at 2.69 Å
O ×2; neighbours 1 Bi at 2.11 Å, 1 In at 2.32 Å, 1 Eu at 2.33 Å, 1 Sr at 2.58 Å
O ×2; neighbours 1 In at 2.05 Å, 1 Bi at 2.32 Å, 1 Eu at 2.33 Å, 1 Sr at 2.44 Å
Volume 141.8 Å³ per formula unit, formation energy -22.82 eV per formula unit

### KEuBiWO6
Space group P1 (No. 1), 40 atoms in the conventional cell
Cell: a = 8.279 Å, b = 8.461 Å, c = 8.505 Å, α = 91.07 °, β = 90.19 °, γ = 90.11 °
K ×1; neighbours 11 O at 2.59–3.54 Å
K ×1; neighbours 12 O at 2.68–3.28 Å
K ×1; neighbours 10 O at 2.59–3.53 Å
K ×1; neighbours 12 O at 2.70–3.28 Å
Eu ×1; neighbours 8 O at 2.46–2.84 Å
Eu ×1; neighbours 8 O at 2.47–2.85 Å
Eu ×1; neighbours 8 O at 2.47–2.94 Å
Eu ×1; neighbours 8 O at 2.46–2.90 Å
Bi ×1; neighbours 6 O at 2.13–2.71 Å
Bi ×1; neighbours 6 O at 2.12–2.69 Å
Bi ×1; neighbours 6 O at 2.12–2.70 Å
Bi ×1; neighbours 6 O at 2.12–2.70 Å
W ×1; neighbours 6 O at 1.80–2.23 Å
W ×1; neighbours 6 O at 1.80–2.23 Å
W ×1; neighbours 6 O at 1.79–2.21 Å
W ×1; neighbours 6 O at 1.80–2.20 Å
O ×1; neighbours 1 W at 1.84 Å, 1 Bi at 2.70 Å, 2 K at 2.83–3.10 Å, 2 Eu at 2.84 Å
O ×1; neighbours 1 W at 2.04 Å, 1 Bi at 2.15 Å, 1 Eu at 2.46 Å, 2 K at 2.92–3.18 Å
O ×1; neighbours 1 Bi at 2.12 Å, 1 W at 2.21 Å, 2 Eu at 2.55–2.94 Å, 2 K at 2.85–3.06 Å
O ×1; neighbours 1 W at 1.80 Å, 1 Eu at 2.53 Å, 1 Bi at 2.65 Å, 2 K at 2.83–3.28 Å
O ×1; neighbours 1 Bi at 2.12 Å, 1 W at 2.23 Å, 2 Eu at 2.49–2.58 Å, 2 K at 3.10–3.54 Å
O ×1; neighbours 1 W at 1.85 Å, 2 Eu at 2.62 Å, 1 Bi at 2.69 Å, 2 K at 3.01–3.52 Å
O ×1; neighbours 1 W at 1.80 Å, 1 Eu at 2.54 Å, 1 Bi at 2.70 Å, 1 K at 2.86 Å
O ×1; neighbours 1 W at 2.06 Å, 1 Bi at 2.14 Å, 1 Eu at 2.47 Å, 2 K at 2.80–3.46 Å
O ×1; neighbours 1 W at 2.00 Å, 1 Bi at 2.28 Å, 2 Eu at 2.56–2.77 Å, 2 K at 2.95–3.03 Å
O ×1; neighbours 1 W at 1.89 Å, 1 Bi at 2.38 Å, 1 Eu at 2.54 Å, 2 K at 2.65–3.21 Å
O ×1; neighbours 1 W at 1.86 Å, 1 Bi at 2.44 Å, 2 K at 2.68–2.77 Å, 1 Eu at 2.82 Å
O ×1; neighbours 1 W at 1.80 Å, 1 Bi at 2.49 Å, 2 K at 2.59–2.73 Å
O ×1; neighbours 1 W at 2.05 Å, 1 Bi at 2.14 Å, 1 Eu at 2.47 Å, 2 K at 2.86–3.23 Å
O ×1; neighbours 1 W at 1.84 Å, 1 Bi at 2.70 Å, 2 Eu at 2.82–2.85 Å, 2 K at 2.83–3.10 Å
O ×1; neighbours 1 W at 1.79 Å, 1 Eu at 2.55 Å, 1 Bi at 2.66 Å, 2 K at 2.82–3.28 Å
O ×1; neighbours 1 Bi at 2.13 Å, 1 W at 2.20 Å, 2 Eu at 2.59–2.90 Å, 2 K at 2.82–3.10 Å
O ×1; neighbours 1 W at 1.80 Å, 1 Eu at 2.53 Å, 1 Bi at 2.70 Å, 1 K at 2.85 Å
O ×1; neighbours 1 W at 2.07 Å, 1 Bi at 2.14 Å, 1 Eu at 2.46 Å, 2 K at 2.86–3.48 Å
O ×1; neighbours 1 Bi at 2.12 Å, 1 W at 2.23 Å, 2 Eu at 2.48–2.56 Å, 1 K at 3.12 Å
O ×1; neighbours 1 W at 1.85 Å, 2 Eu at 2.62 Å, 1 Bi at 2.71 Å, 2 K at 3.02–3.53 Å
O ×1; neighbours 1 W at 1.81 Å, 1 Bi at 2.42 Å, 2 K at 2.59–2.75 Å
O ×1; neighbours 1 W at 1.90 Å, 1 Bi at 2.33 Å, 2 K at 2.70–2.77 Å, 1 Eu at 2.82 Å
O ×1; neighbours 1 W at 1.93 Å, 1 Bi at 2.27 Å, 1 Eu at 2.56 Å, 2 K at 2.66–3.18 Å
O ×1; neighbours 1 W at 2.03 Å, 1 Bi at 2.22 Å, 2 Eu at 2.56–2.81 Å, 2 K at 2.93–3.02 Å
Volume 148.9 Å³ per formula unit, formation energy -22.26 eV per formula unit